AuBi3 polymorphs (calculated, ±0.6 kcal/mol)

a) P-1, 110.9 Å³ per formula unit, relative energy 0.0 kcal/mol
   Bi: 3 Au at 2.83–3.20 Å, 5 Bi at 3.09–3.57 Å
   Bi: 6 Bi at 3.28 Å, 2 Au at 3.30 Å
   Au: 8 Bi at 2.83–3.30 Å
b) Fm-3m, 107.4 Å³ per formula unit, relative energy 13.9 kcal/mol
   Bi: 4 Au at 3.27 Å, 4 Bi at 3.27 Å
   Bi: 8 Bi at 3.27 Å
   Au: 8 Bi at 3.27 Å
c) P4/mmm, 120.1 Å³ per formula unit, relative energy 9.4 kcal/mol
   Bi: 1 Au at 2.74 Å, 5 Bi at 3.15–3.29 Å
   Bi: 6 Bi at 3.15–3.29 Å
   Au: 2 Bi at 2.74 Å, 4 Au at 3.15 Å
d) Pm-3m, 107.5 Å³ per formula unit, relative energy 14.8 kcal/mol
   Bi: 4 Au at 3.36 Å, 8 Bi at 3.36 Å
   Au: 12 Bi at 3.36 Å

Lowest-energy products of mixtures of solids, 0 K

5 AuBr3 + 3 Ta ⟶ 5 Au + 3 TaBr5   -15.99 ± 0.5 eV
GeI2 + PrI3: no products of lower energy found
ZrO2 + Fe2O3: no products of lower energy found
2 GeS + La2S3 ⟶ Ge + La2GeS5   -0.51 ± 0.3 eV

E2InAuBr6 (Fm-3m), E = K, Rb and Cs (±0.03 eV/atom)

compound,a (Å),volume per formula unit (Å³),E–Br distance (Å),formation energy (eV/atom)
K2InAuBr6,10.804,315.3,3.82,-1.092
Rb2InAuBr6,10.830,317.6,3.83,-1.147
Cs2InAuBr6,10.880,321.9,3.85,-1.214

Lowest-energy products of mixtures of solids, 0 K

AuBr3 + TiBr4: no products of lower energy found

CuCl2 + FeCl2: no products of lower energy found

AuBr3 + BeBr2: no products of lower energy found
XeF2 + Cd = Xe + CdF2   −132 ± 1.8 kcal/mol
2 CrCl3 + 3 Zn = 2 Cr + 3 ZnCl2   −37 ± 5 kcal/mol
3 ReS2 + 4 Ce = 3 Re + 2 Ce2S3   −441 ± 10 kcal/mol
LaF3 + Tl: no products of lower energy found
10 TlI3 + 6 Nb = Nb3I8 + 3 NbI4 + 10 TlI   −339 ± 18 kcal/mol
SiBr4 + Ir: no products of lower energy found
ZrO2 + UO3: no products of lower energy found

2 AuBr3 + 6 Hg -> 2 Au + 3 Hg2Br2   -493 ± 30 kJ/mol
5 Tl2O + 2 Ta -> 10 Tl + Ta2O5   -1260 ± 30 kJ/mol
OsS2 + 2 Rb2S -> Os + 4 RbS   -23 ± 30 kJ/mol
Li2S + Eu -> 2 Li + EuS   -31 ± 13 kJ/mol
RuBr3 + CdBr2: no products of lower energy found
HoF3 + In: no products of lower energy found